Mixtures of solids and their lowest-energy products at 0 K (calculated)

FeF2 + Bi: no products of lower energy found
3 YbBr3 + Lu -> LuBr3 + 3 YbBr2   -4.74 ± 0.3 eV
2 CCl3 + 3 Cu -> 2 C + 3 CuCl2   -4.50 ± 0.2 eV
TiSe2 + IrSe2: no products of lower energy found
HgSe + MnSe: no products of lower energy found
TmN + ErN: no products of lower energy found


Relaxed crystal structure (±3 kJ/mol per atom)

### MgFe12O12F12
Space group Pm (No. 6), 37 atoms in the conventional cell
Cell: a = 9.500 Å, b = 3.043 Å, c = 14.301 Å, β = 94.41 °
Mg ×1; neighbours 1 O at 1.94 Å, 5 F at 1.95–2.07 Å
Fe ×1; neighbours 5 O at 1.95–2.00 Å, 1 F at 2.06 Å
Fe ×1; neighbours 3 O at 1.91 Å, 3 F at 2.09 Å
Fe ×1; neighbours 6 F at 2.02–2.09 Å
Fe ×1; neighbours 3 O at 1.84–1.87 Å, 3 F at 2.15–2.26 Å
Fe ×1; neighbours 3 O at 1.90–1.91 Å, 3 F at 1.99–2.12 Å
Fe ×1; neighbours 3 O at 1.83–1.93 Å, 3 F at 2.12–2.47 Å
Fe ×1; neighbours 3 O at 1.84 Å, 3 F at 2.09–2.37 Å
Fe ×1; neighbours 4 O at 1.84–1.92 Å
Fe ×1; neighbours 3 O at 1.89–1.94 Å, 3 F at 2.06–2.09 Å
Fe ×1; neighbours 3 O at 1.83–2.06 Å, 2 F at 2.13 Å
Fe ×1; neighbours 3 O at 1.89–1.92 Å, 3 F at 2.11–2.16 Å
Fe ×1; neighbours 3 O at 1.89 Å, 3 F at 2.01–2.08 Å
O ×1; neighbours 3 Fe at 1.87–1.92 Å
O ×1; neighbours 3 Fe at 1.83–1.99 Å
O ×1; neighbours 3 Fe at 1.84–1.95 Å
O ×1; neighbours 3 Fe at 1.90 Å
O ×1; neighbours 3 Fe at 1.86–1.93 Å
O ×1; neighbours 3 Fe at 1.85–1.91 Å
O ×1; neighbours 3 Fe at 1.84–1.90 Å
O ×1; neighbours 3 Fe at 1.89–1.94 Å
O ×1; neighbours 3 Fe at 1.92–2.06 Å, 1 Mg at 1.94 Å
O ×1; neighbours 3 Fe at 1.84–1.92 Å
O ×1; neighbours 3 Fe at 1.89 Å
O ×1; neighbours 3 Fe at 1.83–2.00 Å
F ×1; neighbours 3 Fe at 1.99–2.02 Å
F ×1; neighbours 3 Fe at 2.04–2.12 Å
F ×1; neighbours 1 Mg at 1.98 Å, 3 Fe at 2.09–2.26 Å
F ×1; neighbours 3 Fe at 2.06–2.12 Å
F ×1; neighbours 2 Mg at 1.95 Å, 1 Fe at 2.15 Å
F ×1; neighbours 3 Fe at 2.09–2.47 Å
F ×1; neighbours 2 Mg at 2.07 Å, 2 Fe at 2.37 Å
F ×1; neighbours 3 Fe at 2.10–2.13 Å
F ×1; neighbours 3 Fe at 2.06–2.08 Å
F ×1; neighbours 3 Fe at 2.09–2.11 Å
F ×1; neighbours 3 Fe at 2.09–2.16 Å
F ×1; neighbours 3 Fe at 2.01–2.02 Å
Volume 412.2 Å³ per formula unit, formation energy -7594 kJ/mol